RVSb3, R = La, Pr, Sm and Dy, space group Pbcm (No. 57) (computed, machine-learned potential, ±5 kJ/mol per atom)

| compound | a (Å) | b (Å) | c (Å) | R–Sb distance (Å) | formation energy (kJ/mol) |
| --- | --- | --- | --- | --- | --- |
| LaVSb3 | 13.336 | 6.220 | 6.033 | 3.27 | -342 |
| PrVSb3 | 13.048 | 6.198 | 5.993 | 3.22 | -339 |
| SmVSb3 | 12.861 | 6.188 | 5.961 | 3.19 | -328 |
| DyVSb3 | 12.618 | 6.194 | 5.923 | 3.15 | -312 |


Polymorphs of VFeSb (±0.5 kcal/mol)

a) P6_3/mmc, 44.5 Å³ per formula unit, energy above the lowest 16.4 kcal/mol; a = 4.377 Å, c = 5.360 Å
   V (0.000, 0.000, 0.000): 2 V at 2.68 Å, 6 Fe at 2.86 Å, 6 Sb at 2.86 Å
   Fe (0.667, 0.333, 0.250): 5 Sb at 2.53–2.68 Å, 6 V at 2.86 Å
   Sb (0.667, 0.333, 0.750): 5 Fe at 2.53–2.68 Å, 6 V at 2.86 Å

b) P6_3/mmc, 47.9 Å³ per formula unit, energy above the lowest 27.4 kcal/mol; a = 4.550 Å, c = 5.344 Å
   V (0.667, 0.333, 0.250): 5 Sb at 2.63–2.67 Å, 6 Fe at 2.95 Å, 6 V at 3.75 Å
   Fe (0.000, 0.000, 0.000): 2 Fe at 2.67 Å, 6 V at 2.95 Å, 6 Sb at 2.95 Å
   Sb (0.667, 0.333, 0.750): 5 V at 2.63–2.67 Å, 6 Fe at 2.95 Å

c) F-43m, 48.4 Å³ per formula unit, energy above the lowest 0.0 kcal/mol; a = 5.786 Å
   V (0.750, 0.750, 0.250): 4 Fe at 2.51 Å, 6 Sb at 2.89 Å
   Fe (0.000, 0.000, 0.500): 4 V at 2.51 Å, 4 Sb at 2.51 Å
   Sb (0.750, 0.750, 0.750): 4 Fe at 2.51 Å, 6 V at 2.89 Å


Polymorphs of MgV4Sb2P6O24 (±6 kcal/mol)

a) P1, 500.6 Å³ per formula unit, energy above the lowest 24.3 kcal/mol; a = 8.458 Å, b = 8.504 Å, c = 9.085 Å, α = 63.6 °, β = 66.7 °, γ = 61.6 °
   Mg: 4 O at 1.89–2.03 Å
   V: 6 O at 1.87–2.37 Å, 0 to 1 V at 2.74 Å
   Sb: 3 O at 2.00–2.04 Å
   P: 4 O at 1.48–1.61 Å
   O: 1 P at 1.48–1.61 Å, 0 to 2 V at 1.87–2.37 Å, 0 to 1 Sb at 2.00–2.04 Å, 0 to 1 Mg at 1.89–2.03 Å

b) P1, 486.7 Å³ per formula unit, energy above the lowest 19.0 kcal/mol; a = 8.578 Å, b = 8.584 Å, c = 9.083 Å, α = 61.9 °, β = 90.0 °, γ = 60.1 °
   Mg: 6 O at 2.04 Å
   V: 6 O at 1.89–2.30 Å
   Sb: 3 O at 2.04–2.11 Å
   P: 4 O at 1.50–1.60 Å
   O: 1 P at 1.50–1.60 Å, 0 to 1 Mg at 2.04 Å, 1 V at 1.89–2.30 Å, 0 to 1 Sb at 2.04–2.11 Å

c) C2, 476.6 Å³ per formula unit, energy above the lowest 0.0 kcal/mol; a = 15.070 Å, b = 8.688 Å, c = 8.747 Å, β = 123.7 °
   Mg: 6 O at 2.11–2.13 Å
   V: 6 O at 1.87–2.23 Å
   Sb: 3 O at 2.10–2.15 Å
   P: 4 O at 1.48–1.60 Å
   O: 1 P at 1.48–1.60 Å, 1 V at 1.87–2.23 Å, 0 to 1 Mg at 2.11–2.13 Å, 0 to 1 Sb at 2.10–2.15 Å


Polymorphs of Mg6ZnSb (±5 kJ/mol)

1) Amm2, 172.7 Å³ per formula unit, energy above the lowest 6.2 kJ/mol
   Mg: 2 Zn at 3.06–3.15 Å, 2 Sb at 3.10 Å, 8 Mg at 3.10–3.26 Å
   Mg: 8 Mg at 3.03–3.42 Å, 2 Zn at 3.07 Å, 2 Sb at 3.15 Å
   Mg: 10 Mg at 3.03–3.25 Å, 2 Zn at 3.06 Å
   Mg: 10 Mg at 3.07–3.25 Å, 2 Sb at 3.10 Å
   Zn: 10 Mg at 3.06–3.15 Å, 2 Sb at 3.25 Å
   Sb: 10 Mg at 3.10–3.15 Å, 2 Zn at 3.25 Å
2) Amm2, 173.2 Å³ per formula unit, energy above the lowest 0.0 kJ/mol
   Mg: 1 Zn at 2.87 Å, 8 Mg at 3.06–3.25 Å, 2 Sb at 3.09 Å
   Mg: 2 Zn at 3.09 Å, 10 Mg at 3.11–3.18 Å
   Mg: 8 Mg at 2.99–3.25 Å, 2 Zn at 3.01 Å, 2 Sb at 3.11–3.17 Å
   Mg: 2 Sb at 3.07 Å, 10 Mg at 3.10–3.19 Å
   Zn: 8 Mg at 2.87–3.09 Å
   Sb: 10 Mg at 3.07–3.17 Å


Polymorphs of ZnSb2O5

a) P1, 108.9 Å³ per formula unit, relative energy 0.0 kJ/mol; a = 3.862 Å, b = 5.375 Å, c = 11.329 Å, α = 95.2 °, β = 96.7 °, γ = 109.7 °
   Zn: 4 O at 1.95–2.10 Å
   Sb: 3 to 6 O at 1.89–2.18 Å
   O: 1 to 3 Sb at 1.89–2.18 Å, 0 to 2 Zn at 1.95–2.10 Å
b) P1, 124.3 Å³ per formula unit, relative energy 103.5 kJ/mol; a = 3.850 Å, b = 5.367 Å, c = 13.185 Å, α = 78.4 °, β = 81.8 °, γ = 69.1 °
   Zn: 4 to 5 O at 1.87–2.18 Å
   Sb: 3 to 5 O at 1.84–2.24 Å
   O: 0 to 2 Zn at 1.87–2.18 Å, 1 to 2 Sb at 1.84–2.24 Å


Crystal structures (±0.05 eV/atom)

### ZnSb3
Space group Fm-3m (No. 225), 16 atoms in the conventional cell
Cell: a = 7.281 Å
Zn ×4 at 0.5000 0.5000 0.5000
Sb ×4 at 0.0000 0.0000 0.0000
Sb ×8 at 0.2500 0.2500 0.7500
Volume 96.5 Å³ per formula unit, formation energy 0.274 eV/atom
Same arrangement of atoms: ZnTl3, Ga3Sn, AuBi3

### HoRu2Al10
Space group Cmcm (No. 63), 52 atoms in the conventional cell
Cell: a = 9.025 Å, b = 10.172 Å, c = 9.068 Å
Ho ×4 at 0.5000 0.6275 0.2500
Al ×8 at 0.5000 0.8760 0.0483
Al ×8 at 0.2250 0.0000 0.0000
Al ×8 at 0.5000 0.6559 0.6000
Al ×8 at 0.7211 0.8638 0.2500
Al ×8 at 0.3490 0.1305 0.2500
Ru ×8 at 0.7500 0.7500 0.0000
Volume 208.1 Å³ per formula unit, formation energy -0.527 eV/atom


Crystal structures (±6 kJ/mol per atom)

### LiZnSb4O8
Space group P1 (No. 1), 14 atoms in the conventional cell
Cell: a = 3.439 Å, b = 6.433 Å, c = 9.266 Å, α = 74.57 °, β = 83.56 °, γ = 84.87 °
Li ×1 at 0.5879 0.7548 0.2445; neighbours 4 O at 1.90–2.34 Å
Zn ×1 at 0.5059 0.3159 0.8002; neighbours 4 O at 1.96–2.09 Å
Sb ×1 at 0.7041 0.7773 0.5552; neighbours 4 O at 2.03–2.28 Å
Sb ×1 at 0.0555 0.8497 0.8801; neighbours 4 O at 2.04–2.12 Å
Sb ×1 at 0.8899 0.2625 0.0942; neighbours 5 O at 1.95–2.39 Å
Sb ×1 at 0.1125 0.3657 0.4361; neighbours 4 O at 1.96–2.44 Å
O ×1 at 0.7303 0.4180 0.2768; neighbours 3 Sb at 2.03–2.44 Å, 1 Li at 2.13 Å
O ×1 at 0.4844 0.0574 0.1671; neighbours 1 Li at 1.90 Å, 2 Sb at 1.95–2.39 Å
O ×1 at 0.5689 0.9619 0.7664; neighbours 2 Sb at 2.04 Å
O ×1 at 0.1283 0.6995 0.7000; neighbours 3 Sb at 2.03–2.28 Å
O ×1 at 0.1306 0.6805 0.3860; neighbours 2 Li at 1.94–2.34 Å, 2 Sb at 1.96–2.20 Å
O ×1 at 0.0108 0.1774 0.8841; neighbours 2 Zn at 1.98–2.02 Å, 2 Sb at 2.11–2.15 Å
O ×1 at 0.6646 0.4539 0.5891; neighbours 1 Zn at 1.96 Å, 2 Sb at 2.03–2.12 Å
O ×1 at 0.4841 0.4561 0.9802; neighbours 1 Sb at 1.98 Å, 1 Zn at 2.09 Å
Volume 196.0 Å³ per formula unit, formation energy -1993 kJ/mol

### YThRe4
Space group P-3m1 (No. 164), 12 atoms in the conventional cell
Cell: a = 5.410 Å, c = 8.996 Å
Y ×2 at 0.6667 0.3333 0.4382; neighbours 12 Re at 3.14–3.17 Å, 3 Y at 3.32 Å, 1 Th at 3.39 Å
Th ×2 at 0.3333 0.6667 0.9387; neighbours 12 Re at 3.17–3.25 Å, 3 Th at 3.31 Å, 1 Y at 3.39 Å
Re ×1 at 0.0000 0.0000 0.0000; neighbours 6 Re at 2.81 Å, 6 Th at 3.17 Å
Re ×1 at 0.0000 0.0000 0.5000; neighbours 6 Re at 2.71 Å, 6 Y at 3.17 Å
Re ×6 at 0.8301 0.1699 0.7432; neighbours 6 Re at 2.65–2.81 Å, 3 Y at 3.14–3.16 Å, 3 Th at 3.23–3.25 Å
Volume 114.0 Å³ per formula unit, formation energy -74 kJ/mol
Same arrangement of atoms: ZrTiMn4, TiTaFe4, Be4CrAl, ZrNbFe4

### CoCuSe2Cl2O10
Space group Pnma (No. 62), 64 atoms in the conventional cell
Cell: a = 8.615 Å, b = 17.561 Å, c = 6.554 Å
Co ×4 at 0.6365 0.7500 0.5753; neighbours 4 O at 1.67–1.85 Å, 2 Cl at 2.26 Å
Cu ×4 at 0.5000 0.5000 0.5000; neighbours 4 O at 1.86 Å, 2 Cl at 2.80 Å
Se ×8 at 0.8275 0.0593 0.6235; neighbours 3 O at 1.64–1.73 Å
Cl ×8 at 0.5319 0.1586 0.5232; neighbours 1 Co at 2.26 Å, 1 Cu at 2.80 Å
O ×8 at 0.9771 0.4965 0.7182; neighbours 1 Se at 1.73 Å, 1 Cu at 1.86 Å
O ×4 at 0.5754 0.7500 0.8172; neighbours 1 Co at 1.67 Å
O ×8 at 0.5926 0.5971 0.9198; neighbours 1 Se at 1.64 Å
O ×8 at 0.7818 0.6791 0.5756; neighbours 1 Co at 1.77 Å
O ×4 at 0.7230 0.7500 0.3170; neighbours 1 Co at 1.85 Å
O ×8 at 0.7126 0.5127 0.5316; neighbours 1 Se at 1.72 Å, 1 Cu at 1.86 Å
Volume 247.9 Å³ per formula unit, formation energy -66 kJ/mol

### TaRhGe
Space group F-43m (No. 216), 12 atoms in the conventional cell
Cell: a = 6.019 Å
Ta ×4 at 0.7500 0.7500 0.7500; neighbours 4 Rh at 2.61 Å, 4 Ge at 2.61 Å
Ge ×4 at 0.5000 0.0000 0.0000; neighbours 4 Ta at 2.61 Å, 6 Rh at 3.01 Å
Rh ×4 at 0.0000 0.5000 0.5000; neighbours 4 Ta at 2.61 Å, 6 Ge at 3.01 Å
Volume 54.5 Å³ per formula unit, formation energy 24 kJ/mol
Same arrangement of atoms: SrZrZn, HfMnTl, MgAgAs, LiZnAs

### AgSnTe2
Space group P4/mmm (No. 123), 4 atoms in the conventional cell
Cell: a = 4.252 Å, c = 5.955 Å
Ag ×1 at 0.5000 0.5000 0.0000; neighbours 6 Te at 2.98–3.01 Å
Sn ×1 at 0.0000 0.0000 0.5000; neighbours 6 Te at 2.98–3.01 Å
Te ×1 at 0.5000 0.5000 0.5000; neighbours 2 Ag at 2.98 Å, 4 Sn at 3.01 Å
Te ×1 at 0.0000 0.0000 0.0000; neighbours 2 Sn at 2.98 Å, 4 Ag at 3.01 Å
Volume 107.7 Å³ per formula unit, formation energy -56 kJ/mol
Same arrangement of atoms: TiTaN2, ThUS2, SmEuS2, ZrTiN2

### KGdCO3F2
Space group Fddd (No. 70), 128 atoms in the conventional cell, origin choice 2
Cell: a = 6.956 Å, b = 11.051 Å, c = 21.795 Å
K ×16 at 0.1250 0.6250 0.2072; neighbours 4 F at 2.51–2.96 Å, 6 O at 2.79–3.51 Å
Gd ×16 at 0.1250 0.9425 0.1250; neighbours 4 F at 2.25–2.33 Å, 4 O at 2.38–2.43 Å
C ×16 at 0.8750 0.8750 0.9969; neighbours 3 O at 1.28–1.30 Å
O ×16 at 0.1250 0.1250 0.0628; neighbours 1 C at 1.30 Å, 2 Gd at 2.43 Å, 2 K at 3.51 Å
O ×32 at 0.2856 0.1249 0.9747; neighbours 1 C at 1.28 Å, 1 Gd at 2.38 Å, 2 K at 2.79–2.86 Å
F ×32 at 0.4396 0.9804 0.1092; neighbours 2 Gd at 2.25–2.33 Å, 2 K at 2.51–2.96 Å
Volume 104.7 Å³ per formula unit, formation energy -2302 kJ/mol


Crystal structure (±0.03 eV/atom)

Zn2VSbO6
Space group P2_1/m (No. 11), 20 atoms in the conventional cell
Cell: a = 5.180 Å, b = 7.582 Å, c = 5.225 Å, β = 90.93 °
V ×2 at 0.0000 0.5000 0.0000
Zn ×2 at 0.0143 0.2500 0.5535
Zn ×2 at 0.5254 0.2500 0.0186
Sb ×2 at 0.5000 0.5000 0.5000
O ×2 at 0.3709 0.7500 0.5766
O ×2 at 0.8916 0.2500 0.9239
O ×4 at 0.8224 0.5657 0.6754
O ×4 at 0.6656 0.9330 0.1849
Volume 102.6 Å³ per formula unit, formation energy -1.918 eV/atom


Crystal structure (±0.05 eV/atom)

### Zn3SbN
Space group Imma (No. 74), 20 atoms in the conventional cell
Cell: a = 5.948 Å, b = 8.538 Å, c = 6.102 Å
Zn ×8 at 0.7500 0.5416 0.7500; neighbours 2 N at 2.16 Å, 2 Sb at 2.77 Å
Zn ×4 at 0.0000 0.7500 0.4317; neighbours 2 N at 2.17 Å, 3 Sb at 2.65–3.01 Å
Sb ×4 at 0.5000 0.7500 0.5027; neighbours 7 Zn at 2.65–3.01 Å
N ×4 at 0.0000 0.0000 0.5000; neighbours 6 Zn at 2.16–2.17 Å
Volume 77.5 Å³ per formula unit, formation energy 0.146 eV/atom


Crystal structure (±0.03 eV/atom)

ZnSb2O6
Space group P4_2/mnm (No. 136), 18 atoms in the conventional cell
Cell: a = 4.653 Å, c = 9.242 Å
Zn ×2 at 0.0000 0.0000 0.0000; neighbours 6 O at 2.05–2.08 Å
Sb ×4 at 0.5000 0.5000 0.8322; neighbours 6 O at 1.97–1.98 Å
O ×8 at 0.6997 0.6997 0.6740; neighbours 2 Sb at 1.97 Å, 1 Zn at 2.08 Å
O ×4 at 0.3118 0.3118 0.0000; neighbours 2 Sb at 1.98 Å, 1 Zn at 2.05 Å
Volume 100.0 Å³ per formula unit, formation energy -1.728 eV/atom